Relaxed crystal structures (calculated, ±0.05 eV per atom)

### LiSr2SiN3
Space group C2 (No. 5), 56 atoms in the conventional cell
Cell: a = 10.683 Å, b = 10.609 Å, c = 9.371 Å, β = 124.61 °
Sr ×4 at 0.5299 0.8814 0.2827; neighbours 6 N at 2.53–3.22 Å
Sr ×4 at 0.2875 0.1347 0.3237; neighbours 6 N at 2.52–2.99 Å
Sr ×4 at 0.7950 0.1136 0.3475; neighbours 5 N at 2.55–2.91 Å
Sr ×4 at 0.5368 0.3686 0.3456; neighbours 6 N at 2.54–3.42 Å
Li ×4 at 0.3926 0.1233 0.0913; neighbours 3 N at 1.99–2.15 Å
Li ×4 at 0.1587 0.8875 0.0426; neighbours 3 N at 1.86–2.27 Å
Si ×4 at 0.1885 0.3842 0.0988; neighbours 4 N at 1.73–1.77 Å
Si ×4 at 0.9103 0.1129 0.1013; neighbours 4 N at 1.73–1.83 Å
N ×2 at 0.0000 0.4255 0.0000; neighbours 2 Si at 1.73 Å, 2 Sr at 2.53 Å
N ×2 at 0.0000 0.0472 0.0000; neighbours 2 Si at 1.83 Å, 2 Li at 2.27 Å, 2 Sr at 2.99 Å
N ×4 at 0.2039 0.2502 0.9976; neighbours 2 Si at 1.77–1.78 Å, 2 Li at 2.15–2.25 Å, 3 Sr at 2.76–3.42 Å
N ×4 at 0.2735 0.5000 0.0518; neighbours 2 Si at 1.73 Å, 2 Li at 1.86–1.99 Å, 3 Sr at 2.91–3.22 Å
N ×4 at 0.2850 0.3726 0.3233; neighbours 1 Si at 1.74 Å, 5 Sr at 2.52–2.58 Å
N ×4 at 0.0376 0.1320 0.3226; neighbours 1 Si at 1.73 Å, 5 Sr at 2.55–2.80 Å
N ×4 at 0.5554 0.1295 0.3455; neighbours 1 Li at 2.00 Å, 5 Sr at 2.54–2.75 Å
Volume 109.3 Å³ per formula unit, formation energy -6.63 eV per formula unit

---

### LiSnN
Space group P-6m2 (No. 187), 3 atoms in the conventional cell
Cell: a = 3.532 Å, c = 4.179 Å
Li ×1 at 0.0000 0.0000 0.5000; neighbours 3 N at 2.04 Å
Sn ×1 at 0.6667 0.3333 0.0000; neighbours 2 N at 2.09 Å
N ×1 at 0.6667 0.3333 0.5000; neighbours 3 Li at 2.04 Å, 2 Sn at 2.09 Å
Volume 45.2 Å³ per formula unit, formation energy 0.43 eV per formula unit